## Relaxed crystal structures (computed, from a machine-learned potential, ±0.03 eV per atom)

### Ba2AlFe2F11
Space group P3_2 (No. 145), 48 atoms in the conventional cell
Cell: a = 7.303 Å, c = 14.138 Å
Ba ×3 at 0.2025 0.5263 0.6677; neighbours 12 F at 2.65–3.23 Å
Ba ×3 at 0.8424 0.8269 0.8017; neighbours 12 F at 2.60–3.48 Å
Al ×3 at 0.8321 0.3402 0.8736; neighbours 6 F at 1.74–1.86 Å
Fe ×3 at 0.3099 0.3265 0.8852; neighbours 6 F at 1.94–2.26 Å
Fe ×3 at 0.4707 0.1042 0.7249; neighbours 6 F at 1.96–2.31 Å
F ×3 at 0.3267 0.4146 0.0244; neighbours 2 Fe at 2.02–2.05 Å, 2 Ba at 2.74–2.83 Å
F ×3 at 0.1752 0.0319 0.9232; neighbours 1 Fe at 1.94 Å, 2 Ba at 2.68–2.73 Å
F ×3 at 0.7539 0.7561 0.4933; neighbours 1 Al at 1.82 Å, 1 Fe at 2.18 Å, 2 Ba at 2.70–2.90 Å
F ×3 at 0.1975 0.5751 0.1800; neighbours 1 Fe at 1.96 Å, 3 Ba at 2.72–2.90 Å
F ×3 at 0.5744 0.9645 0.1938; neighbours 1 Al at 1.79 Å, 3 Ba at 2.72–3.17 Å
F ×3 at 0.9399 0.6724 0.0797; neighbours 2 Fe at 1.96–2.03 Å, 2 Ba at 2.71–3.48 Å
F ×3 at 0.9206 0.3256 0.9858; neighbours 1 Al at 1.74 Å, 2 Ba at 2.60–3.23 Å
F ×3 at 0.6952 0.8210 0.0237; neighbours 1 Fe at 2.01 Å, 3 Ba at 2.65–3.31 Å
F ×3 at 0.6560 0.4417 0.9127; neighbours 1 Al at 1.86 Å, 2 Fe at 2.19–2.26 Å, 1 Ba at 2.90 Å
F ×3 at 0.6450 0.4128 0.4179; neighbours 1 Al at 1.81 Å, 1 Fe at 2.06 Å, 2 Ba at 3.01–3.29 Å
F ×3 at 0.6017 0.0794 0.8705; neighbours 1 Al at 1.80 Å, 1 Fe at 2.31 Å, 2 Ba at 2.75–3.27 Å
Volume 217.7 Å³ per formula unit, formation energy -55.80 eV per formula unit

### BaMnAlF7
Space group C2/c (No. 15), 80 atoms in the conventional cell
Cell: a = 13.601 Å, b = 5.183 Å, c = 14.418 Å, β = 91.58 °
Ba ×8 at 0.8097 0.4619 0.8789; neighbours 12 F at 2.67–3.16 Å
Mn ×4 at 0.5000 0.5000 0.5000; neighbours 6 F at 2.06–2.17 Å
Mn ×4 at 0.5000 0.4517 0.7500; neighbours 8 F at 2.06–2.56 Å
Al ×8 at 0.6193 0.0069 0.8752; neighbours 6 F at 1.78–1.85 Å
F ×8 at 0.9184 0.3328 0.5242; neighbours 1 Al at 1.79 Å, 1 Mn at 2.09 Å, 1 Ba at 2.75 Å
F ×8 at 0.7561 0.4477 0.5884; neighbours 1 Al at 1.79 Å, 3 Ba at 2.72–3.16 Å
F ×8 at 0.6617 0.2096 0.7815; neighbours 1 Al at 1.82 Å, 1 Mn at 2.56 Å, 2 Ba at 2.68–2.75 Å
F ×8 at 0.5024 0.1006 0.6571; neighbours 1 Al at 1.78 Å, 1 Mn at 2.26 Å, 1 Ba at 2.72 Å
F ×8 at 0.8809 0.2295 0.6979; neighbours 1 Al at 1.78 Å, 1 Mn at 2.28 Å, 2 Ba at 3.05–3.12 Å
F ×8 at 0.6272 0.2942 0.9508; neighbours 1 Al at 1.85 Å, 1 Mn at 2.17 Å, 2 Ba at 2.85–2.90 Å
F ×8 at 0.5627 0.4280 0.1292; neighbours 2 Mn at 2.06 Å, 1 Ba at 2.67 Å
Volume 127.0 Å³ per formula unit, formation energy -37.71 eV per formula unit